# Ternary oxides from BaO and oxides of group 4 (calculated, machine-learned potential, ±0.08 eV)

{"element": "Ti", "reaction": "TiO2 + BaO ⟶ BaTiO3", "energy per formula unit of product (eV)": "-1.66"}
{"element": "Zr", "reaction": "ZrO2 + BaO ⟶ BaZrO3", "energy per formula unit of product (eV)": "-1.28"}
{"element": "Hf", "reaction": "HfO2 + BaO ⟶ BaHfO3", "energy per formula unit of product (eV)": "-1.35"}

* * *

# Ternary oxides from V2O5 and oxides of the alkaline earth metals (±4 kcal/mol)

element: Mg, Ca, Sr, Ba
reaction: 2 MgO + V2O5 ⟶ Mg2V2O7, 2 CaO + V2O5 ⟶ Ca2V2O7, 2 SrO + V2O5 ⟶ Sr2V2O7, 2 BaO + V2O5 ⟶ Ba2V2O7
energy per formula unit of product (kcal/mol): -24, -65, -92, -116